# Crystal structures (calculated, ±0.04 eV per atom)

Cs3NiCl5
Space group C2/c (No. 15), 36 atoms in the conventional cell
Cell: a = 16.910 Å, b = 9.026 Å, c = 9.036 Å, β = 121.18 °
Cs ×4; neighbours 10 Cl at 3.62–3.84 Å
Cs ×8; neighbours 8 Cl at 3.37–3.59 Å
Ni ×4; neighbours 4 Cl at 2.25 Å
Cl ×4; neighbours 6 Cs at 3.37–3.62 Å
Cl ×8; neighbours 1 Ni at 2.26 Å, 5 Cs at 3.39–3.74 Å
Cl ×8; neighbours 1 Ni at 2.25 Å, 5 Cs at 3.38–3.84 Å
Volume 295.0 Å³ per formula unit, formation energy -17.12 eV per formula unit

Cs3NpCl4O2
Space group C2/c (No. 15), 40 atoms in the conventional cell
Cell: a = 15.514 Å, b = 7.171 Å, c = 12.612 Å, β = 117.20 °
Cs ×8; neighbours 2 O at 3.12–3.14 Å, 7 Cl at 3.45–4.25 Å
Cs ×4; neighbours 2 O at 3.04 Å, 6 Cl at 3.39–3.79 Å
Np ×4; neighbours 2 O at 1.83 Å, 4 Cl at 2.76 Å
Cl ×8; neighbours 1 Np at 2.76 Å, 4 Cs at 3.39–3.49 Å
Cl ×8; neighbours 1 Np at 2.76 Å, 6 Cs at 3.51–4.25 Å
O ×8; neighbours 1 Np at 1.83 Å, 3 Cs at 3.04–3.14 Å
Volume 312.0 Å³ per formula unit, formation energy -25.61 eV per formula unit

---

# Crystal structures (±0.04 eV/atom)

### Cs2TlYCl6
Space group Fm-3m (No. 225), 40 atoms in the conventional cell
Cell: a = 11.224 Å
Cs ×8 at 0.7500 0.7500 0.7500; neighbours 12 Cl at 3.97 Å
Y ×4 at 0.0000 0.0000 0.0000; neighbours 6 Cl at 2.61 Å
Tl ×4 at 0.5000 0.0000 0.0000; neighbours 6 Cl at 3.01 Å
Cl ×24 at 0.7322 0.0000 0.5000; neighbours 1 Y at 2.61 Å, 1 Tl at 3.01 Å, 4 Cs at 3.97 Å
Volume 353.5 Å³ per formula unit, formation energy -2.235 eV/atom

### CsTm2Cl7
Space group Pnma (No. 62), 40 atoms in the conventional cell
Cell: a = 13.064 Å, b = 6.891 Å, c = 12.502 Å
Cs ×4 at 0.5415 0.2500 0.7984; neighbours 12 Cl at 3.50–4.05 Å
Tm ×4 at 0.7406 0.2500 0.4522; neighbours 7 Cl at 2.66–2.75 Å
Tm ×4 at 0.7513 0.2500 0.1493; neighbours 7 Cl at 2.64–2.70 Å
Cl ×8 at 0.6799 0.0079 0.2993; neighbours 2 Tm at 2.66–2.68 Å, 2 Cs at 3.61–4.05 Å
Cl ×8 at 0.6222 0.0090 0.5666; neighbours 2 Tm at 2.64–2.68 Å, 1 Cs at 3.50 Å
Cl ×8 at 0.6314 0.0101 0.0342; neighbours 2 Tm at 2.66–2.69 Å, 2 Cs at 3.56–3.58 Å
Cl ×4 at 0.8954 0.2500 0.3037; neighbours 2 Tm at 2.70–2.75 Å, 2 Cs at 3.54 Å
Volume 281.4 Å³ per formula unit, formation energy -2.614 eV/atom

### CsTmCl3
Space group Pm-3m (No. 221), 5 atoms in the conventional cell
Cell: a = 5.421 Å
Cs ×1 at 0.0000 0.0000 0.0000; neighbours 12 Cl at 3.83 Å
Tm ×1 at 0.5000 0.5000 0.5000; neighbours 6 Cl at 2.71 Å
Cl ×3 at 0.0000 0.5000 0.5000; neighbours 2 Tm at 2.71 Å, 4 Cs at 3.83 Å
Volume 159.3 Å³ per formula unit, formation energy -2.476 eV/atom

### Cs2UCl6
Space group P-3m1 (No. 164), 9 atoms in the conventional cell
Cell: a = 7.427 Å, c = 5.945 Å
Cs ×2 at 0.6667 0.3333 0.7642; neighbours 12 Cl at 3.61–3.72 Å
U ×1 at 0.0000 0.0000 0.5000; neighbours 6 Cl at 2.61 Å
Cl ×6 at 0.8304 0.1696 0.2577; neighbours 1 U at 2.61 Å, 4 Cs at 3.61–3.72 Å
Volume 284.0 Å³ per formula unit, formation energy -2.339 eV/atom

### Cs2VCl6
Space group I4/mmm (No. 139), 18 atoms in the conventional cell
Cell: a = 7.087 Å, c = 10.116 Å
Cs ×4 at 0.0000 0.5000 0.2500; neighbours 12 Cl at 3.55–3.57 Å
V ×2 at 0.0000 0.0000 0.0000; neighbours 6 Cl at 2.31 Å
Cl ×4 at 0.5000 0.5000 0.2709; neighbours 1 V at 2.32 Å, 4 Cs at 3.55 Å
Cl ×8 at 0.2304 0.2304 0.0000; neighbours 1 V at 2.31 Å, 4 Cs at 3.57 Å
Volume 254.0 Å³ per formula unit, formation energy -1.849 eV/atom

### CsVCl3
Space group P6_3/mmc (No. 194), 10 atoms in the conventional cell
Cell: a = 7.148 Å, c = 5.997 Å
Cs ×2 at 0.6667 0.3333 0.2500; neighbours 12 Cl at 3.58–3.69 Å
V ×2 at 0.0000 0.0000 0.5000; neighbours 6 Cl at 2.48 Å
Cl ×6 at 0.8409 0.6818 0.7500; neighbours 2 V at 2.48 Å, 4 Cs at 3.58–3.69 Å
Volume 132.7 Å³ per formula unit, formation energy -1.981 eV/atom

### CsW3Cl9
Space group P-3 (No. 147), 26 atoms in the conventional cell
Cell: a = 9.239 Å, c = 8.455 Å
Cs ×2 at 0.6667 0.3333 0.8955; neighbours 12 Cl at 3.44–3.93 Å
W ×6 at 0.1634 0.1946 0.6369; neighbours 5 Cl at 2.39–2.45 Å, 4 W at 2.86–2.90 Å
Cl ×6 at 0.6410 0.5738 0.1949; neighbours 1 W at 2.45 Å, 2 Cs at 3.44 Å
Cl ×6 at 0.8471 0.5837 0.4996; neighbours 2 W at 2.39 Å, 1 Cs at 3.93 Å
Cl ×6 at 0.9645 0.1886 0.8215; neighbours 2 W at 2.39 Å, 1 Cs at 3.67 Å
Volume 312.5 Å³ per formula unit, formation energy -1.154 eV/atom

### Cs2YCl5
Space group Pnma (No. 62), 32 atoms in the conventional cell
Cell: a = 9.362 Å, b = 7.385 Å, c = 15.078 Å
Cs ×4 at 0.6692 0.7500 0.9155; neighbours 11 Cl at 3.50–4.43 Å
Cs ×4 at 0.9714 0.7500 0.2096; neighbours 10 Cl at 3.41–3.70 Å
Y ×4 at 0.6833 0.7500 0.5666; neighbours 6 Cl at 2.55–2.71 Å
Cl ×4 at 0.5174 0.7500 0.7033; neighbours 1 Y at 2.58 Å, 4 Cs at 3.50–3.72 Å
Cl ×8 at 0.8419 0.4902 0.6196; neighbours 1 Y at 2.55 Å, 4 Cs at 3.55–3.69 Å
Cl ×4 at 0.7930 0.7500 0.4067; neighbours 1 Y at 2.62 Å, 5 Cs at 3.41–4.43 Å
Cl ×4 at 0.5000 0.0000 0.5000; neighbours 2 Y at 2.71 Å, 4 Cs at 3.67–3.82 Å
Volume 260.6 Å³ per formula unit, formation energy -2.569 eV/atom

---

# Solid-state reactions, energies at 0 K

2 CsCl + ReCl4 ⟶ Cs2ReCl6
Formation energies (eV): CsCl -4.60; ReCl4 -3.54; Cs2ReCl6 -14.51.
ΔE = 1×(-14.51) − 2×(-4.60) − 1×(-3.54) = -1.77 ± 0.07 eV

SnBr4 + 2 RbBr ⟶ Rb2SnBr6
Formation energies (eV): SnBr4 -3.845950; RbBr -4.027260; Rb2SnBr6 -12.595500.
ΔE = 1×(-12.595500) − 1×(-3.845950) − 2×(-4.027260) ≈ -0.70 ± 0.07 eV

CaO + 4 TiO2 ⟶ CaTi4O9
Formation energies (eV): CaO -6.584; TiO2 -9.833; CaTi4O9 -45.482.
ΔE = 1×(-45.482) − 1×(-6.584) − 4×(-9.833) ≈ 0.43 ± 0.2 eV

9 NiO + ZnO ⟶ ZnNi9O10
Formation energies (eV): NiO -2.46; ZnO -3.65; ZnNi9O10 -25.64.
ΔE = 1×(-25.64) − 9×(-2.46) − 1×(-3.65) = 0.15 ± 0.3 eV

---

2 CsCl + SrS = Cs2S + SrCl2   169 ± 13 kJ/mol
3 BaF2 + Lu2O3 = 3 BaO + 2 LuF3   534 ± 20 kJ/mol
3 CaBr2 + 2 NdI3 = 3 CaI2 + 2 NdBr3   −92 ± 12 kJ/mol